Relaxed crystal structures (calculated, from a machine-learned potential, ±0.05 eV per atom)

NH3
Space group P2_13 (No. 198), 16 atoms in the conventional cell
Cell: a = 4.995 Å
H ×12; neighbours 1 N at 1.02 Å
N ×4; neighbours 3 H at 1.02 Å
Volume 31.2 Å³ per formula unit, formation energy -1.23 eV per formula unit

---

NH
Space group P2_1/c (No. 14), 40 atoms in the conventional cell
Cell: a = 5.560 Å, b = 5.562 Å, c = 12.067 Å, β = 113.26 °
H ×4; neighbours 1 N at 1.04 Å
H ×4; neighbours 1 N at 1.03 Å
H ×4; neighbours 1 N at 1.02 Å
H ×4; neighbours 1 N at 1.02 Å
H ×4; neighbours 1 N at 1.04 Å
N ×4; neighbours 2 N at 1.17 Å
N ×4; neighbours 1 N at 1.18 Å
N ×4; neighbours 1 N at 1.17 Å
N ×4; neighbours 3 H at 1.03 Å, 1 N at 1.44 Å
N ×4; neighbours 2 H at 1.02 Å, 1 N at 1.44 Å
Volume 17.1 Å³ per formula unit, formation energy 0.31 eV per formula unit

---

NaHN
Space group P1 (No. 1), 24 atoms in the conventional cell
Cell: a = 6.333 Å, b = 6.608 Å, c = 7.676 Å, α = 114.11 °, β = 113.45 °, γ = 90.98 °
Na ×1; neighbours 6 N at 2.37–2.99 Å
Na ×1; neighbours 6 N at 2.39–2.99 Å
Na ×1; neighbours 6 N at 2.39–2.98 Å
Na ×1; neighbours 6 N at 2.38–3.00 Å
Na ×1; neighbours 6 N at 2.37–2.90 Å
Na ×1; neighbours 6 N at 2.38–3.00 Å
Na ×1; neighbours 6 N at 2.40–2.96 Å
Na ×1; neighbours 6 N at 2.36–2.98 Å
H ×1; neighbours 1 N at 1.03 Å
H ×1; neighbours 1 N at 1.03 Å
H ×1; neighbours 1 N at 1.03 Å
H ×1; neighbours 1 N at 1.03 Å
H ×1; neighbours 1 N at 1.03 Å
H ×1; neighbours 1 N at 1.03 Å
H ×1; neighbours 1 N at 1.03 Å
H ×1; neighbours 1 N at 1.03 Å
N ×1; neighbours 1 H at 1.03 Å, 1 N at 1.53 Å, 6 Na at 2.38–2.99 Å
N ×1; neighbours 1 H at 1.03 Å, 1 N at 1.54 Å, 6 Na at 2.39–2.93 Å
N ×1; neighbours 1 H at 1.03 Å, 1 N at 1.54 Å, 6 Na at 2.39–3.00 Å
N ×1; neighbours 1 H at 1.03 Å, 1 N at 1.53 Å, 6 Na at 2.37–3.00 Å
N ×1; neighbours 1 H at 1.03 Å, 1 N at 1.53 Å, 6 Na at 2.36–2.96 Å
N ×1; neighbours 1 H at 1.03 Å, 1 N at 1.54 Å, 6 Na at 2.38–2.98 Å
N ×1; neighbours 1 H at 1.03 Å, 1 N at 1.54 Å, 6 Na at 2.40–2.99 Å
N ×1; neighbours 1 H at 1.03 Å, 1 N at 1.53 Å, 6 Na at 2.37–2.98 Å
Volume 32.8 Å³ per formula unit, formation energy -0.08 eV per formula unit

---

NaHNO2
Space group Pbcm (No. 57), 40 atoms in the conventional cell
Cell: a = 6.310 Å, b = 9.622 Å, c = 6.624 Å
Na ×4; neighbours 6 O at 2.33–2.45 Å
Na ×4; neighbours 7 O at 2.46–2.56 Å
H ×8; neighbours 1 O at 0.98 Å
N ×4; neighbours 1 N at 1.28 Å, 2 O at 1.31 Å
N ×4; neighbours 1 N at 1.28 Å, 1 O at 1.34 Å
O ×4; neighbours 1 N at 1.31 Å, 4 Na at 2.41–2.52 Å
O ×4; neighbours 1 N at 1.31 Å, 2 Na at 2.55 Å
O ×4; neighbours 1 N at 1.34 Å, 4 Na at 2.33–2.46 Å
O ×4; neighbours 2 H at 0.98 Å, 3 Na at 2.45–2.56 Å
Volume 50.3 Å³ per formula unit, formation energy -4.59 eV per formula unit